MgFe6O6F6 polymorphs (calculated, ±3 kcal/mol)

a) Cm, 205.5 Å³ per formula unit, relative energy 0.0 kcal/mol; a = 28.056 Å, b = 3.004 Å, c = 4.952 Å, β = 100.1 °
   Mg: 3 F at 1.97–2.00 Å, 3 O at 2.10–2.13 Å
   Fe: 2 to 5 O at 1.86–2.20 Å, 1 to 4 F at 1.99–2.29 Å
   O: 3 to 5 Fe at 1.86–2.20 Å, 0 to 2 Mg at 2.10–2.13 Å
   F: 1 to 4 Fe at 1.99–2.29 Å, 0 to 2 Mg at 1.97–2.00 Å
b) Pm, 206.6 Å³ per formula unit, relative energy 20.6 kcal/mol; a = 4.896 Å, b = 3.018 Å, c = 13.986 Å, β = 91.9 °
   Mg: 2 F at 1.90 Å, 4 O at 2.07 Å
   Fe: 2 to 4 O at 1.85–2.10 Å, 2 to 4 F at 1.98–2.35 Å
   O: 3 Fe at 1.85–2.10 Å, 0 to 2 Mg at 2.07 Å
   F: 3 Fe at 1.98–2.35 Å, 0 to 1 Mg at 1.90 Å
c) Pm, 207.2 Å³ per formula unit, relative energy 21.1 kcal/mol; a = 4.890 Å, b = 3.007 Å, c = 14.115 Å, β = 93.5 °
   Mg: 2 F at 1.90–1.92 Å, 4 O at 2.07–2.09 Å
   Fe: 2 to 4 O at 1.87–2.10 Å, 2 to 4 F at 2.04–2.40 Å
   O: 3 Fe at 1.87–2.10 Å, 0 to 2 Mg at 2.07–2.09 Å
   F: 0 to 1 Mg at 1.90–1.92 Å, 3 Fe at 2.04–2.40 Å

* * *

Fe2OF3 polymorphs (±7 meV/atom)

a) Cmmm, 68.1 Å³ per formula unit, relative energy 38 meV/atom; a = 6.128 Å, b = 13.051 Å, c = 6.808 Å
   Fe: 0 to 2 O at 1.89–2.07 Å, 4 to 6 F at 1.94–2.10 Å
   O: 3 Fe at 1.89–2.07 Å
   F: 3 Fe at 1.94–2.10 Å
b) P1, 67.8 Å³ per formula unit, relative energy 37 meV/atom; a = 4.649 Å, b = 5.599 Å, c = 13.261 Å, α = 79.1 °, β = 89.2 °, γ = 89.2 °
   Fe: 1 to 2 O at 1.82–2.04 Å, 4 to 5 F at 1.95–2.29 Å
   O: 3 Fe at 1.82–2.04 Å
   F: 3 Fe at 1.95–2.29 Å
c) Pm, 68.0 Å³ per formula unit, relative energy 0 meV/atom; a = 4.710 Å, b = 3.076 Å, c = 23.487 Å, β = 91.2 °
   Fe: 1 to 2 O at 1.87–1.95 Å, 4 to 5 F at 1.97–2.15 Å
   O: 3 Fe at 1.87–1.95 Å
   F: 3 Fe at 1.97–2.15 Å

* * *

Relaxed crystal structures (±0.03 eV per atom)

Fe5O8F2
Space group C2 (No. 5), 60 atoms in the conventional cell
Cell: a = 6.468 Å, b = 6.465 Å, c = 14.475 Å, β = 90.29 °
Fe ×4; neighbours 5 O at 1.89–2.01 Å, 1 F at 2.06 Å
Fe ×4; neighbours 5 O at 1.85–1.88 Å, 1 F at 2.08 Å
Fe ×2; neighbours 4 O at 1.86–2.03 Å, 2 F at 2.00 Å
Fe ×4; neighbours 5 O at 1.89–2.00 Å, 1 F at 2.06 Å
Fe ×2; neighbours 4 O at 1.88–2.02 Å, 2 F at 1.96 Å
Fe ×4; neighbours 5 O at 1.86–1.88 Å, 1 F at 2.07 Å
O ×4; neighbours 3 Fe at 1.85–2.00 Å
O ×2; neighbours 3 Fe at 1.88–2.02 Å
O ×4; neighbours 3 Fe at 1.86–1.89 Å
O ×4; neighbours 3 Fe at 1.86–1.99 Å
O ×4; neighbours 3 Fe at 1.87–1.89 Å
O ×4; neighbours 3 Fe at 1.86–2.01 Å
O ×4; neighbours 3 Fe at 1.87–2.03 Å
O ×4; neighbours 3 Fe at 1.87–1.99 Å
O ×2; neighbours 3 Fe at 1.88–2.02 Å
F ×4; neighbours 3 Fe at 1.96–2.08 Å
F ×4; neighbours 3 Fe at 2.00–2.07 Å
Volume 151.3 Å³ per formula unit, formation energy -23.42 eV per formula unit

FeOF
Space group Pm (No. 6), 12 atoms in the conventional cell
Cell: a = 4.666 Å, b = 3.020 Å, c = 9.297 Å, β = 90.99 °
Fe ×1; neighbours 5 O at 1.93–1.99 Å, 1 F at 2.18 Å
Fe ×1; neighbours 1 O at 1.82 Å, 5 F at 1.98–2.00 Å
Fe ×1; neighbours 3 O at 1.82–1.87 Å, 3 F at 2.17–2.30 Å
Fe ×1; neighbours 3 O at 1.81–1.95 Å, 3 F at 2.04–2.27 Å
O ×1; neighbours 3 Fe at 1.81–1.99 Å
O ×1; neighbours 3 Fe at 1.87–1.93 Å
O ×1; neighbours 3 Fe at 1.82–1.95 Å
O ×1; neighbours 3 Fe at 1.82–1.96 Å
F ×1; neighbours 3 Fe at 1.98–2.30 Å
F ×1; neighbours 3 Fe at 2.00–2.17 Å
F ×1; neighbours 3 Fe at 2.04–2.18 Å
F ×1; neighbours 3 Fe at 2.00–2.27 Å
Volume 32.8 Å³ per formula unit, formation energy -6.16 eV per formula unit

Fe4O3F5
Space group Pc (No. 7), 24 atoms in the conventional cell
Cell: a = 4.712 Å, b = 6.083 Å, c = 9.368 Å, β = 92.78 °
Fe ×2; neighbours 2 O at 1.83–1.91 Å, 4 F at 2.01–2.06 Å
Fe ×2; neighbours 2 O at 1.83–1.91 Å, 4 F at 2.01–2.06 Å
Fe ×2; neighbours 2 O at 1.96 Å, 4 F at 2.08–2.14 Å
Fe ×2; neighbours 3 O at 1.89–1.91 Å, 3 F at 2.02–2.41 Å
O ×2; neighbours 3 Fe at 1.89–1.91 Å
O ×2; neighbours 3 Fe at 1.83–1.96 Å
O ×2; neighbours 3 Fe at 1.83–1.96 Å
F ×2; neighbours 3 Fe at 2.01–2.12 Å
F ×2; neighbours 3 Fe at 2.02–2.14 Å
F ×2; neighbours 3 Fe at 2.03–2.13 Å
F ×2; neighbours 3 Fe at 2.02–2.08 Å
F ×2; neighbours 3 Fe at 2.05–2.41 Å
Volume 134.1 Å³ per formula unit, formation energy -25.86 eV per formula unit

* * *

Mixtures of solids and their lowest-energy products at 0 K

2 FeF2 + Zr -> 2 Fe + ZrF4   -5.09 ± 0.14 eV
FeS + Nd2S3: no products of lower energy found
CoO + Bi: no products of lower energy found
Y2O3 + HgO -> HgY2O4   -0.11 ± 0.12 eV

* * *

Fe4O3F5 polymorphs (±7 meV/atom)

a) P-1, 132.3 Å³ per formula unit, energy above the lowest 3 meV/atom; a = 4.673 Å, b = 6.082 Å, c = 9.313 Å, α = 89.9 °, β = 88.9 °, γ = 89.9 °
   Fe: 2 to 3 O at 1.85–1.95 Å, 3 to 4 F at 1.96–2.18 Å
   O: 3 Fe at 1.85–1.95 Å
   F: 3 Fe at 1.96–2.18 Å

b) P-1, 132.3 Å³ per formula unit, energy above the lowest 13 meV/atom; a = 4.637 Å, b = 5.595 Å, c = 10.256 Å, α = 95.8 °, β = 90.4 °, γ = 91.1 °
   Fe: 2 to 3 O at 1.87–2.00 Å, 3 to 4 F at 1.97–2.19 Å
   O: 3 Fe at 1.87–2.00 Å
   F: 3 Fe at 1.97–2.19 Å

c) P-1, 132.1 Å³ per formula unit, energy above the lowest 0 meV/atom; a = 4.627 Å, b = 7.644 Å, c = 7.750 Å, α = 105.5 °, β = 90.3 °, γ = 90.7 °
   Fe: 2 to 3 O at 1.85–1.99 Å, 3 to 4 F at 2.00–2.22 Å
   O: 3 Fe at 1.85–1.99 Å
   F: 3 Fe at 2.00–2.22 Å

* * *

LiFe2OF5 polymorphs (±1.4 kcal/mol)

A) Pc, 93.8 Å³ per formula unit, energy above the lowest 0.0 kcal/mol; a = 5.511 Å, b = 4.541 Å, c = 15.171 Å, β = 98.9 °
   Li: 6 F at 1.89–2.14 Å
   Fe: 1 to 2 O at 1.87–2.02 Å, 4 to 5 F at 1.86–2.04 Å
   O: 3 Fe at 1.87–2.02 Å
   F: 1 to 2 Fe at 1.86–2.04 Å, 1 to 2 Li at 1.89–2.14 Å

B) C2, 105.6 Å³ per formula unit, energy above the lowest 22.0 kcal/mol; a = 5.518 Å, b = 16.793 Å, c = 5.324 Å, β = 121.1 °
   Li: 2 to 6 F at 1.81–2.15 Å, 0 to 2 O at 1.95 Å
   Fe: 0 to 2 O at 1.94 Å, 4 to 6 F at 1.82–2.03 Å
   O: 3 Fe at 1.94 Å, 1 Li at 1.95 Å
   F: 1 to 2 Fe at 1.82–2.03 Å, 0 to 1 Li at 1.81–2.15 Å

C) Pc, 94.9 Å³ per formula unit, energy above the lowest 9.2 kcal/mol; a = 4.562 Å, b = 4.987 Å, c = 17.258 Å, β = 104.7 °
   Li: 5 F at 1.98–2.10 Å, 1 O at 2.02–2.11 Å
   Fe: 0 to 2 O at 1.76–1.89 Å, 4 to 6 F at 1.91–2.18 Å
   O: 2 Fe at 1.76–1.89 Å, 1 Li at 2.02–2.11 Å
   F: 2 Fe at 1.91–2.18 Å, 1 Li at 1.98–2.10 Å